Lowest-energy products of mixtures of solids, 0 K (computed, from a machine-learned potential)

CoS + Ca = Co + CaS   -94 ± 2 kcal/mol
OsCl4 + PrCl3: no products of lower energy found

12 CoS + 3 GeS2 ⟶ 5 Co2S3 + Co2Ge3S3   -60 ± 17 kcal/mol
SnSe + Dy2Se3: no products of lower energy found
CaSe + Pr: no products of lower energy found
Gd2Se3 + PdSe2: no products of lower energy found
CeCl3 + NdCl3: no products of lower energy found
SbI3 + ErI3: no products of lower energy found

Mg2Co3JS8, J = Cr, Mo and W, space group R-3m (No. 166) (±3 kJ/mol per atom)

compound    a (Å)  c (Å)   volume per formula unit (Å³)  J–S distance (Å)  energy of formation (kJ/mol)
Mg2Co3CrS8  6.949  17.067  237.9                         2.38              -1166
Mg2Co3MoS8  6.975  17.349  243.7                         2.45              -1019
Mg2Co3WS8   6.985  17.285  243.5                         2.43              -962

Lowest-energy products of mixtures of solids, 0 K

Co2S3 + K2S = CoS2 + K2CoS2   -0.36 ± 0.18 eV
Tb2O3 + Cr: no products of lower energy found

14 Co2S3 + 21 Pt = CoPt3 + 3 Co9S8 + 18 PtS   -5.62 ± 1.4 eV
WBr4 + EuBr3: no products of lower energy found
PbSe + HfSe2: no products of lower energy found

Reaction energies between solids at 0 K

Co2S3 + CuS → Co2CuS4   −0.38 ± 0.16 eV
CeO2 + 3 ZrO2 → CeZr3O8   0.46 ± 0.2 eV
6 ZrO2 + CeO2 → CeZr6O14   0.81 ± 0.3 eV
CsI + GeI2 → CsGeI3   −0.12 ± 0.04 eV

Polymorphs of Co2S3O12 (±7 meV/atom)

a) Pbcn, 201.7 Å³ per formula unit, relative energy 12 meV/atom; a = 11.453 Å, b = 8.397 Å, c = 8.389 Å
   Co: 6 O at 1.92–2.00 Å
   S: 4 O at 1.45–1.48 Å
   O: 1 S at 1.45–1.48 Å, 1 Co at 1.92–2.00 Å
b) R-3c, 214.1 Å³ per formula unit, relative energy 18 meV/atom; a = 8.455 Å, c = 20.745 Å
   Co: 6 O at 1.95 Å
   S: 4 O at 1.46 Å
   O: 1 S at 1.46 Å, 1 Co at 1.95 Å
c) P2_1/c, 197.6 Å³ per formula unit, relative energy 0 meV/atom; a = 8.147 Å, b = 8.449 Å, c = 13.963 Å, β = 124.7 °
   Co: 6 O at 1.91–2.04 Å
   S: 4 O at 1.45–1.48 Å
   O: 1 S at 1.45–1.48 Å, 1 Co at 1.91–2.04 Å

Polymorphs of CoS2O8 (±1.7 kcal/mol)

A) P1, 142.7 Å³ per formula unit, relative energy 0.0 kcal/mol; a = 8.124 Å, b = 8.190 Å, c = 8.750 Å, α = 90.5 °, β = 117.6 °, γ = 119.3 °
   Co: 6 O at 1.81–2.13 Å
   S: 4 O at 1.41–1.53 Å
   O: 1 S at 1.41–1.53 Å, 0 to 1 Co at 1.81–2.13 Å

B) R3, 145.2 Å³ per formula unit, relative energy 0.2 kcal/mol; a = 8.263 Å, c = 22.098 Å
   Co: 6 O at 1.87–2.14 Å
   S: 4 O at 1.41–1.51 Å
   O: 1 S at 1.41–1.51 Å, 0 to 1 Co at 1.87–2.14 Å